# Crystal structures (calculated, from a machine-learned potential, ±0.05 eV per atom)

### RuSbS
Space group P2_1/c (No. 14), 12 atoms in the conventional cell
Cell: a = 6.164 Å, b = 6.118 Å, c = 6.184 Å, β = 111.72 °
Sb ×4 at 0.1502 0.3708 0.3713; neighbours 1 S at 2.56 Å, 3 Ru at 2.60–2.65 Å
Ru ×4 at 0.2951 0.9876 0.3028; neighbours 3 S at 2.32–2.37 Å, 3 Sb at 2.60–2.65 Å
S ×4 at 0.3513 0.6322 0.1810; neighbours 3 Ru at 2.32–2.37 Å, 1 Sb at 2.56 Å
Volume 54.2 Å³ per formula unit, formation energy -1.62 eV per formula unit

### TbPtGe2
Space group Immm (No. 71), 32 atoms in the conventional cell
Cell: a = 4.296 Å, b = 8.654 Å, c = 16.262 Å
Tb ×4 at 0.0000 0.0000 0.2015; neighbours 9 Ge at 2.98–3.65 Å, 6 Pt at 3.18–3.26 Å, 4 Tb at 3.89–4.30 Å
Tb ×4 at 0.5000 0.2583 0.5000; neighbours 4 Pt at 3.23 Å, 10 Ge at 3.23–3.39 Å, 6 Tb at 3.89–4.47 Å
Ge ×8 at 0.0000 0.3498 0.2003; neighbours 3 Pt at 2.46–2.61 Å, 1 Ge at 2.60 Å, 4 Tb at 2.98–3.39 Å
Ge ×4 at 0.5000 0.0000 0.0741; neighbours 1 Ge at 2.41 Å, 2 Pt at 2.49 Å, 6 Tb at 2.98–3.23 Å
Ge ×4 at 0.0000 0.0000 0.4262; neighbours 1 Ge at 2.40 Å, 2 Pt at 2.47 Å, 5 Tb at 3.32–3.65 Å
Pt ×8 at 0.0000 0.7515 0.3518; neighbours 5 Ge at 2.46–2.61 Å, 5 Tb at 3.18–3.26 Å
Volume 75.6 Å³ per formula unit, formation energy -3.78 eV per formula unit

### MgFe10O9F11
Space group Pm (No. 6), 31 atoms in the conventional cell
Cell: a = 4.757 Å, b = 15.116 Å, c = 4.815 Å, β = 95.54 °
Mg ×1 at 0.9662 0.5000 0.4552; neighbours 3 F at 1.88–1.97 Å, 3 O at 1.94–2.18 Å
Fe ×2 at 0.0229 0.8035 0.9985; neighbours 2 O at 1.90–1.92 Å, 4 F at 2.03–2.08 Å
Fe ×1 at 0.0193 0.0000 0.9935; neighbours 2 O at 1.91 Å, 4 F at 2.03 Å
Fe ×2 at 0.9906 0.3858 0.9592; neighbours 2 O at 1.98–2.02 Å, 4 F at 1.98–2.36 Å
Fe ×2 at 0.5192 0.9041 0.4940; neighbours 4 O at 1.95–2.03 Å, 2 F at 2.16 Å
Fe ×2 at 0.5286 0.2863 0.5007; neighbours 3 O at 1.87–2.00 Å, 3 F at 2.09–2.45 Å
Fe ×1 at 0.5162 0.5000 0.7543; neighbours 3 O at 1.78–1.87 Å, 1 F at 1.96 Å
O ×1 at 0.1575 0.5000 0.8291; neighbours 3 Fe at 1.78–2.02 Å, 1 Mg at 1.94 Å
O ×2 at 0.7351 0.8036 0.6915; neighbours 3 Fe at 1.87–2.02 Å
O ×1 at 0.7256 0.0000 0.6938; neighbours 3 Fe at 1.91–1.95 Å
O ×2 at 0.7054 0.4004 0.6350; neighbours 3 Fe at 1.87–2.00 Å, 1 Mg at 2.18 Å
O ×2 at 0.3094 0.8010 0.3007; neighbours 3 Fe at 1.89–2.03 Å
O ×1 at 0.3137 0.0000 0.2949; neighbours 3 Fe at 1.92–1.95 Å
F ×2 at 0.2223 0.9015 0.8069; neighbours 3 Fe at 2.03–2.16 Å
F ×2 at 0.2424 0.2933 0.8029; neighbours 3 Fe at 2.03–2.09 Å
F ×2 at 0.2075 0.4051 0.3272; neighbours 1 Mg at 1.97 Å, 2 Fe at 1.98–2.45 Å
F ×2 at 0.8198 0.9017 0.1842; neighbours 3 Fe at 2.03–2.16 Å
F ×2 at 0.7878 0.2920 0.1758; neighbours 3 Fe at 2.06–2.09 Å
F ×1 at 0.7167 0.5000 0.1289; neighbours 1 Mg at 1.88 Å, 3 Fe at 1.96–2.36 Å
Volume 344.7 Å³ per formula unit, formation energy -65.14 eV per formula unit